# Crystal structures (calculated, ±5 kJ/mol per atom)

Co4ZrN4
Space group P-1 (No. 2), 18 atoms in the conventional cell
Cell: a = 4.841 Å, b = 5.153 Å, c = 8.070 Å, α = 74.76 °, β = 72.72 °, γ = 71.04 °
Zr ×2 at 0.1221 0.3508 0.2003
Co ×2 at 0.3929 0.1742 0.7620
Co ×2 at 0.7810 0.1244 0.9400
Co ×2 at 0.5413 0.2671 0.4076
Co ×2 at 0.0373 0.7695 0.4039
N ×2 at 0.2876 0.0271 0.4161
N ×2 at 0.0924 0.2437 0.9634
N ×2 at 0.3761 0.5963 0.2284
N ×2 at 0.2158 0.4693 0.5877
Volume 89.3 Å³ per formula unit, formation energy −131 kJ/mol

---

Co2Zr4N
Space group Fd-3m (No. 227), 112 atoms in the conventional cell, origin choice 2
Cell: a = 12.126 Å
Zr ×16 at 0.5000 0.7500 0.2500
Zr ×48 at 0.3750 0.8750 0.6899
Co ×32 at 0.2872 0.9628 0.4628
N ×16 at 0.0000 0.7500 0.2500
Volume 111.4 Å³ per formula unit, formation energy −530 kJ/mol
Same arrangement of atoms: Co2Ta4N, Zr4Os2N, Zr4Ru2N, Fe2Ti4O

---

Na3Co
Space group Fm-3m (No. 225), 16 atoms in the conventional cell
Cell: a = 7.474 Å
Na ×8 at 0.2500 0.2500 0.7500
Na ×4 at 0.0000 0.0000 0.0000
Co ×4 at 0.0000 0.5000 0.0000
Volume 104.4 Å³ per formula unit, formation energy 214 kJ/mol
Same arrangement of atoms: Ta3Pt, Dy3V, Rb3Zr, Yb3Ce

---

# Crystal structures (±3 kJ/mol per atom)

### Na3Co2O4
Space group P2_12_12_1 (No. 19), 36 atoms in the conventional cell
Cell: a = 5.543 Å, b = 8.752 Å, c = 10.035 Å
Na ×4 at 0.7635 0.1454 0.8941; neighbours 5 O at 2.30–2.63 Å
Na ×4 at 0.8607 0.1345 0.2306; neighbours 5 O at 2.25–2.72 Å
Na ×4 at 0.8824 0.8377 0.0296; neighbours 5 O at 2.28–2.81 Å
Co ×4 at 0.8292 0.5064 0.8590; neighbours 4 O at 1.93–1.99 Å, 2 Co at 2.56 Å
Co ×4 at 0.7641 0.4656 0.1098; neighbours 4 O at 1.85–1.91 Å, 2 Co at 2.56 Å
O ×4 at 0.8903 0.6250 0.4662; neighbours 2 Co at 1.85–1.99 Å, 4 Na at 2.30–2.81 Å
O ×4 at 0.9309 0.3885 0.2571; neighbours 2 Co at 1.87–1.99 Å, 4 Na at 2.27–2.45 Å
O ×4 at 0.9913 0.4366 0.7006; neighbours 2 Co at 1.89–1.93 Å, 3 Na at 2.25–2.56 Å
O ×4 at 0.0011 0.0816 0.4857; neighbours 2 Co at 1.91–1.94 Å, 4 Na at 2.28–2.72 Å
Volume 121.7 Å³ per formula unit, formation energy -1225 kJ/mol

### Na2CoO3
Space group C2/c (No. 15), 48 atoms in the conventional cell
Cell: a = 6.597 Å, b = 8.692 Å, c = 10.055 Å, β = 96.23 °
Na ×8 at 0.7543 0.1451 0.7476; neighbours 6 O at 2.22–2.68 Å
Na ×8 at 0.8989 0.3868 0.5876; neighbours 6 O at 2.24–2.65 Å
Co ×8 at 0.4122 0.3832 0.5810; neighbours 4 O at 1.71–1.89 Å
O ×8 at 0.4554 0.1890 0.5926; neighbours 1 Co at 1.71 Å, 4 Na at 2.24–2.65 Å
O ×8 at 0.4322 0.5990 0.5639; neighbours 2 Co at 1.88 Å, 4 Na at 2.33–2.68 Å
O ×8 at 0.7639 0.6027 0.3037; neighbours 1 Co at 1.73 Å, 4 Na at 2.22–2.44 Å
Volume 71.6 Å³ per formula unit, formation energy -786 kJ/mol

### Na4CoO4
Space group P1 (No. 1), 72 atoms in the conventional cell
Cell: a = 5.921 Å, b = 9.631 Å, c = 18.069 Å, α = 97.49 °, β = 90.45 °, γ = 90.48 °
Na: neighbours 4 to 6 O at 2.18–3.04 Å
Co: neighbours 4 O at 1.77–1.86 Å
O: neighbours 1 Co at 1.77–1.86 Å, 3 to 6 Na at 2.18–3.04 Å
Volume 127.7 Å³ per formula unit, formation energy -1258 kJ/mol